Reaction energies between solids at 0 K (computed)

2 CdTe + ZrO2 ⟶ 2 CdO + ZrTe2   494 ± 20 kJ/mol
2 YCl3 + Gd2O3 ⟶ Y2O3 + 2 GdCl3   -80 ± 20 kJ/mol

Polymorphs of MgCd2Mo2Te2O12 (±7 meV/atom)

a) P1, 274.9 Å³ per formula unit, energy above the lowest 0 meV/atom; a = 5.201 Å, b = 5.271 Å, c = 10.039 Å, α = 92.2 °, β = 91.5 °, γ = 90.3 °
   Mg: 4 O at 1.94–1.96 Å
   Cd: 5 to 7 O at 2.17–2.56 Å
   Te: 4 O at 1.86–2.18 Å
   Mo: 5 O at 1.78–2.33 Å
   O: 0 to 1 Mo at 1.78–2.33 Å, 0 to 1 Mg at 1.94–1.96 Å, 0 to 1 Te at 1.86–2.18 Å, 0 to 2 Cd at 2.17–2.56 Å

b) P-4, 276.8 Å³ per formula unit, energy above the lowest 6 meV/atom; a = 5.242 Å, c = 10.074 Å
   Mg: 4 O at 1.95 Å
   Cd: 4 to 8 O at 2.20–2.60 Å
   Te: 4 O at 1.89–2.09 Å
   Mo: 4 O at 1.81–1.88 Å
   O: 0 to 1 Mo at 1.81–1.88 Å, 0 to 1 Mg at 1.95 Å, 0 to 1 Te at 1.89–2.09 Å, 0 to 2 Cd at 2.20–2.60 Å

c) P1, 291.5 Å³ per formula unit, energy above the lowest 26 meV/atom; a = 5.372 Å, b = 5.692 Å, c = 9.648 Å, α = 96.4 °, β = 91.7 °, γ = 95.8 °
   Mg: 5 O at 1.99–2.23 Å
   Cd: 5 O at 2.07–2.43 Å
   Te: 3 to 4 O at 1.86–2.19 Å
   Mo: 4 to 5 O at 1.72–2.13 Å
   O: 0 to 2 Mo at 1.72–2.13 Å, 0 to 1 Te at 1.86–2.19 Å, 0 to 2 Cd at 2.07–2.43 Å, 0 to 1 Mg at 1.99–2.23 Å

Lowest-energy products of mixtures of solids, 0 K

CdTe + CrTe3: no products of lower energy found
3 Nb2O5 + 10 Sm = 6 Nb + 5 Sm2O3   −3333 ± 60 kJ/mol
AcBr3 + PBr5: no products of lower energy found

Polymorphs of MnCdTe2

1) I-42d, 131.2 Å³ per formula unit, relative energy 0 meV/atom
   Mn: 4 Te at 2.74 Å
   Cd: 4 Te at 2.81 Å
   Te: 2 Mn at 2.74 Å, 2 Cd at 2.81 Å

2) P4/mmm, 104.1 Å³ per formula unit, relative energy 91 meV/atom
   Mn: 6 Te at 2.96 Å
   Cd: 6 Te at 2.96 Å
   Te: 4 Mn at 2.96 Å, 2 Cd at 2.97 Å
   Te: 4 Cd at 2.96 Å, 2 Mn at 2.97 Å

3) R3m, 131.2 Å³ per formula unit, relative energy 1 meV/atom
   Mn: 4 Te at 2.74 Å
   Cd: 4 Te at 2.80 Å
   Te: 3 Mn at 2.75 Å, 1 Cd at 2.80 Å
   Te: 1 Mn at 2.74 Å, 3 Cd at 2.80 Å

Lowest-energy products of mixtures of solids, 0 K

CdTe + Ho2Te3: no products of lower energy found
Rb2O + 2 V2O5 = RbV3O8 + RbVO3   -5.29 ± 0.3 eV
CoBr2 + NbBr5: no products of lower energy found
B2S3 + Y2S3: no products of lower energy found
SrS + Ho: no products of lower energy found
CeI3 + Ti: no products of lower energy found
2 HF + Ba = H2 + BaF2   -6.04 ± 0.3 eV
2 AlI3 + 3 Mg = 2 Al + 3 MgI2   -5.15 ± 0.2 eV

CdTe + As2Te3: no products of lower energy found

Mg3N2 + TmN: no products of lower energy found

GeSe2 + Hf = Ge + HfSe2
Formation energies (kJ/mol): GeSe2 -94; Hf 0; Ge 0; HfSe2 -445.
ΔE = 1×(0) + 1×(-445) − 1×(-94) − 1×(0) = -351 ± 15 kJ/mol